## Solid-state reactions, energies at 0 K (computed)

2 BaBr2 + RbBr = RbBa2Br5   -2 ± 6 kJ/mol
Rb2O + 3 Fe2O3 = 2 RbFe3O5   -198 ± 30 kJ/mol